Relaxed crystal structures (computed, ±1.2 kcal/mol per atom)

BaTa2N4
Space group Pa-3 (No. 205), 84 atoms in the conventional cell
Cell: a = 10.923 Å
Ba ×4; neighbours 12 N at 2.98–3.35 Å
Ba ×8; neighbours 9 N at 2.74–3.26 Å
Ta ×24; neighbours 5 N at 1.92–2.52 Å
N ×24; neighbours 3 Ta at 1.99–2.52 Å, 3 Ba at 2.90–3.35 Å
N ×24; neighbours 2 Ta at 1.92–1.97 Å, 2 Ba at 2.74–2.98 Å
Volume 108.6 Å³ per formula unit, formation energy -180 kcal/mol
Same arrangement of atoms: BaNb2N4

---

Pm2CuSn
Space group Fm-3m (No. 225), 16 atoms in the conventional cell
Cell: a = 7.364 Å
Pm ×8; neighbours 4 Cu at 3.19 Å, 4 Sn at 3.19 Å, 6 Pm at 3.68 Å
Cu ×4; neighbours 8 Pm at 3.19 Å
Sn ×4; neighbours 8 Pm at 3.19 Å
Volume 99.8 Å³ per formula unit, formation energy -49 kcal/mol
Same arrangement of atoms: Nd2HgPb, LiY2Ru, Y2TcZn, MgAc2Tl

---

Na14Ni2O9
Space group P-3 (No. 147), 25 atoms in the conventional cell
Cell: a = 6.543 Å, c = 9.237 Å
Na ×2; neighbours 4 O at 2.32–2.35 Å
Na ×6; neighbours 4 O at 2.33–2.40 Å
Na ×6; neighbours 4 O at 2.32–2.36 Å
Ni ×2; neighbours 4 O at 2.02 Å
O ×1; neighbours 8 Na at 2.32–2.40 Å
O ×2; neighbours 1 Ni at 2.03 Å, 6 Na at 2.34–2.38 Å
O ×6; neighbours 1 Ni at 2.02 Å, 6 Na at 2.32–2.36 Å
Volume 342.5 Å³ per formula unit, formation energy -800 kcal/mol
Same arrangement of atoms: Na14Mn2O9, Na14Co2O9, Na14Cd2O9, Li14Fe2S9

---

YbPdBi
Space group F-43m (No. 216), 12 atoms in the conventional cell
Cell: a = 6.579 Å
Yb ×4; neighbours 4 Pd at 2.85 Å, 6 Bi at 3.29 Å, 12 Yb at 4.65 Å
Bi ×4; neighbours 4 Pd at 2.85 Å, 6 Yb at 3.29 Å
Pd ×4; neighbours 4 Bi at 2.85 Å, 4 Yb at 2.85 Å
Volume 71.2 Å³ per formula unit, formation energy -59 kcal/mol
Same arrangement of atoms: ZrIrAs, ErPdSb, GdNiSb, BaHfMo

---

Na2CrTiP3O12
Space group P2_13 (No. 198), 76 atoms in the conventional cell
Cell: a = 9.737 Å
Na ×4; neighbours 3 O at 2.57 Å
Na ×4; neighbours 6 O at 2.58–2.65 Å
Ti ×4; neighbours 6 O at 1.89–1.98 Å
Cr ×4; neighbours 6 O at 1.94 Å
P ×12; neighbours 4 O at 1.51–1.55 Å
O ×12; neighbours 1 P at 1.51 Å, 1 Cr at 1.95 Å, 1 Na at 2.65 Å
O ×12; neighbours 1 P at 1.54 Å, 1 Ti at 1.98 Å, 1 Na at 2.57 Å
O ×12; neighbours 1 P at 1.55 Å, 1 Ti at 1.89 Å
O ×12; neighbours 1 P at 1.51 Å, 1 Cr at 1.94 Å, 1 Na at 2.58 Å
Volume 230.8 Å³ per formula unit, formation energy -1156 kcal/mol
Same arrangement of atoms: Na2FeTiP3O12

---

LiLa5Ti8O24
Space group Pmm2 (No. 25), 38 atoms in the conventional cell
Cell: a = 7.672 Å, b = 7.751 Å, c = 7.739 Å
Li ×1; neighbours 4 O at 1.96–2.20 Å
La ×1; neighbours 12 O at 2.52–3.01 Å
La ×1; neighbours 12 O at 2.50–2.92 Å
La ×1; neighbours 12 O at 2.48–2.93 Å
La ×1; neighbours 12 O at 2.55–2.96 Å
La ×1; neighbours 12 O at 2.51–2.98 Å
Ti ×4; neighbours 6 O at 1.86–2.05 Å
Ti ×4; neighbours 6 O at 1.87–2.03 Å
O ×4; neighbours 2 Ti at 1.87–1.95 Å, 2 La at 2.60–2.65 Å
O ×2; neighbours 2 Ti at 1.96 Å, 3 La at 2.54–2.83 Å
O ×2; neighbours 2 Ti at 2.03 Å, 4 La at 2.51–2.96 Å
O ×2; neighbours 2 Ti at 1.92 Å, 1 Li at 1.96 Å, 2 La at 2.71–2.92 Å
O ×2; neighbours 2 Ti at 1.94 Å, 2 La at 2.50 Å
O ×4; neighbours 2 Ti at 1.95–2.03 Å, 3 La at 2.55–2.78 Å
O ×2; neighbours 2 Ti at 1.96 Å, 3 La at 2.58–3.01 Å
O ×2; neighbours 2 Ti at 1.86 Å, 1 La at 2.61 Å
O ×2; neighbours 2 Ti at 1.89 Å, 1 Li at 2.20 Å, 1 La at 2.52 Å
O ×2; neighbours 2 Ti at 2.05 Å, 4 La at 2.48–2.98 Å
Volume 460.2 Å³ per formula unit, formation energy -3058 kcal/mol

---

Cu7Te4
Space group Cmc2_1 (No. 36), 44 atoms in the conventional cell
Cell: a = 8.084 Å, b = 12.379 Å, c = 8.146 Å
Cu ×4; neighbours 6 Cu at 2.62–2.76 Å, 4 Te at 2.69–2.75 Å
Cu ×4; neighbours 5 Te at 2.65–3.14 Å, 6 Cu at 2.75–2.95 Å
Cu ×8; neighbours 4 Te at 2.59–2.66 Å, 5 Cu at 2.61–2.90 Å
Cu ×4; neighbours 4 Te at 2.60–2.78 Å, 6 Cu at 2.64–3.19 Å
Cu ×8; neighbours 4 Te at 2.60–2.98 Å, 5 Cu at 2.61–3.19 Å
Te ×4; neighbours 9 Cu at 2.65–2.98 Å
Te ×4; neighbours 6 Cu at 2.59–2.75 Å
Te ×8; neighbours 7 Cu at 2.60–3.14 Å
Volume 203.8 Å³ per formula unit, formation energy -26 kcal/mol

---

MgMn3CrO8
Space group R-3m (No. 166), 39 atoms in the conventional cell
Cell: a = 5.783 Å, c = 13.955 Å
Mg ×3; neighbours 6 O at 2.08 Å
Mn ×9; neighbours 6 O at 1.92 Å
Cr ×3; neighbours 6 O at 2.00 Å
O ×6; neighbours 3 Mn at 1.93 Å
O ×18; neighbours 2 Mn at 1.92 Å, 1 Cr at 2.00 Å, 1 Mg at 2.08 Å
Volume 134.7 Å³ per formula unit, formation energy -634 kcal/mol
Same arrangement of atoms: LiTi3VO8, MgCo3NiO8, MgCoMn3O8, LiCo3FeO8